Relaxed crystal structures (calculated, ±1.2 kcal/mol per atom)

### Cd3AsI3
Space group Pm (No. 6), 7 atoms in the conventional cell
Cell: a = 7.289 Å, b = 4.499 Å, c = 7.668 Å, β = 90.36 °
Cd ×1; neighbours 1 As at 2.55 Å, 3 I at 2.80–2.93 Å
Cd ×1; neighbours 2 As at 2.54 Å, 2 I at 2.94 Å
Cd ×1; neighbours 1 As at 2.53 Å, 3 I at 2.79–2.91 Å
As ×1; neighbours 4 Cd at 2.53 Å
I ×1; neighbours 3 Cd at 2.91–2.94 Å
I ×1; neighbours 3 Cd at 2.93–2.95 Å
I ×1; neighbours 2 Cd at 2.79 Å
Volume 251.5 Å³ per formula unit, formation energy -82 kcal/mol

### Na3YGaP3O12
Space group P1 (No. 1), 80 atoms in the conventional cell
Cell: a = 8.806 Å, b = 8.901 Å, c = 12.561 Å, α = 90.05 °, β = 90.39 °, γ = 90.60 °
Na: neighbours 6 to 8 O at 2.20–3.02 Å
Y: neighbours 6 to 7 O at 2.10–2.73 Å
Ga: neighbours 6 O at 1.87–2.18 Å
P: neighbours 4 O at 1.50–1.58 Å
O: neighbours 1 P at 1.50–1.58 Å, 0 to 2 Y at 2.10–2.73 Å, 0 to 3 Na at 2.20–3.02 Å, 0 to 1 Ga at 1.87–2.18 Å
Volume 246.1 Å³ per formula unit, formation energy -1270 kcal/mol

### LiTbS2
Space group R-3m (No. 166), 12 atoms in the conventional cell
Cell: a = 3.899 Å, c = 18.326 Å
Li ×3; neighbours 6 S at 2.71 Å
Tb ×3; neighbours 6 S at 2.73 Å
S ×6; neighbours 3 Li at 2.71 Å, 3 Tb at 2.73 Å
Volume 80.4 Å³ per formula unit, formation energy -194 kcal/mol

### Gd3Ni19B10
Space group C2/m (No. 12), 64 atoms in the conventional cell
Cell: a = 13.126 Å, b = 8.729 Å, c = 5.769 Å, β = 91.35 °
Gd ×4; neighbours 6 B at 2.79–2.92 Å, 15 Ni at 2.82–3.56 Å, 1 Gd at 3.57 Å
Gd ×2; neighbours 14 Ni at 2.78–2.88 Å, 10 B at 3.30–3.36 Å
Ni ×2; neighbours 4 B at 2.26 Å, 8 Ni at 2.41–2.77 Å, 2 Gd at 2.88 Å
Ni ×8; neighbours 4 B at 2.09–2.15 Å, 7 Ni at 2.39–3.10 Å, 2 Gd at 2.78–2.84 Å
Ni ×8; neighbours 3 B at 2.06–2.17 Å, 7 Ni at 2.41–2.85 Å, 3 Gd at 2.88–3.06 Å
Ni ×4; neighbours 4 B at 2.03–2.11 Å, 7 Ni at 2.44–2.77 Å, 2 Gd at 2.83–3.16 Å
Ni ×8; neighbours 4 B at 2.13–2.34 Å, 7 Ni at 2.39–2.63 Å, 2 Gd at 2.98–3.13 Å
Ni ×4; neighbours 4 B at 2.05–2.11 Å, 7 Ni at 2.46–2.70 Å, 3 Gd at 2.82–3.56 Å
Ni ×4; neighbours 4 B at 2.09–2.29 Å, 8 Ni at 2.41–3.10 Å, 2 Gd at 2.78–2.84 Å
B ×8; neighbours 1 B at 1.80 Å, 7 Ni at 2.09–2.26 Å, 2 Gd at 2.86–3.35 Å
B ×4; neighbours 1 B at 2.01 Å, 6 Ni at 2.05–2.10 Å, 3 Gd at 2.92–3.36 Å
B ×8; neighbours 8 Ni at 2.03–2.34 Å, 2 Gd at 2.79–3.30 Å
Volume 330.4 Å³ per formula unit, formation energy -295 kcal/mol

### MgGd2S4
Space group Pnma (No. 62), 28 atoms in the conventional cell
Cell: a = 12.658 Å, b = 3.854 Å, c = 13.352 Å
Gd ×4; neighbours 6 S at 2.70–2.81 Å
Gd ×4; neighbours 6 S at 2.66–2.84 Å
Mg ×4; neighbours 5 S at 2.53–2.63 Å
S ×4; neighbours 3 Mg at 2.53–2.60 Å, 2 Gd at 2.80 Å
S ×4; neighbours 4 Gd at 2.72–2.81 Å
S ×4; neighbours 3 Gd at 2.66–2.70 Å
S ×4; neighbours 2 Mg at 2.63 Å, 3 Gd at 2.78–2.84 Å
Volume 162.8 Å³ per formula unit, formation energy -337 kcal/mol

### Dy2Fe3Si5
Space group P4/mnc (No. 128), 40 atoms in the conventional cell
Cell: a = 10.350 Å, c = 5.447 Å
Dy ×8; neighbours 9 Si at 2.75–3.03 Å, 7 Fe at 3.06–3.51 Å, 4 Dy at 3.61–3.93 Å
Fe ×8; neighbours 6 Si at 2.35–2.40 Å, 2 Fe at 2.78 Å, 5 Dy at 3.06–3.51 Å
Fe ×4; neighbours 6 Si at 2.32–2.59 Å, 2 Fe at 2.72 Å, 4 Dy at 3.13 Å
Si ×4; neighbours 4 Fe at 2.35 Å, 1 Si at 2.57 Å, 4 Dy at 2.93 Å
Si ×8; neighbours 3 Fe at 2.36–2.59 Å, 2 Si at 2.47 Å, 4 Dy at 3.01–3.03 Å
Si ×8; neighbours 4 Fe at 2.32–2.40 Å, 2 Si at 2.47 Å, 3 Dy at 2.75–2.90 Å
Volume 145.9 Å³ per formula unit, formation energy -150 kcal/mol